Relaxed crystal structures (computed, ±0.7 kcal/mol per atom)

### MgMn6O8F4
Space group P1 (No. 1), 19 atoms in the conventional cell
Cell: a = 5.714 Å, b = 5.781 Å, c = 6.901 Å, α = 72.24 °, β = 74.65 °, γ = 83.72 °
Mg ×1 at 0.9996 0.4923 0.5033; neighbours 1 F at 1.92 Å, 5 O at 1.95–2.11 Å
Mn ×1 at 0.3342 0.3258 0.1638; neighbours 4 O at 1.84–2.02 Å, 2 F at 2.14–2.17 Å, 1 Mn at 2.77 Å
Mn ×1 at 0.6233 0.6963 0.3314; neighbours 4 O at 1.88–1.95 Å, 1 F at 2.04 Å
Mn ×1 at 0.3818 0.2868 0.6751; neighbours 4 O at 1.87–1.96 Å, 1 F at 2.11 Å
Mn ×1 at 0.6388 0.6645 0.8546; neighbours 3 O at 1.79–2.03 Å, 3 F at 1.97–2.22 Å, 1 Mn at 2.77 Å
Mn ×1 at 0.0038 0.0035 0.4962; neighbours 3 O at 1.80–1.98 Å, 3 F at 1.94–2.13 Å
Mn ×1 at 0.0000 0.9935 0.0043; neighbours 4 O at 1.90–1.97 Å, 1 F at 2.21 Å
O ×1 at 0.0741 0.1490 0.6990; neighbours 3 Mn at 1.96–1.98 Å, 1 Mg at 2.10 Å
O ×1 at 0.3761 0.4654 0.3871; neighbours 3 Mn at 1.93–2.02 Å, 1 Mg at 2.09 Å
O ×1 at 0.7231 0.8153 0.0380; neighbours 3 Mn at 1.88–1.92 Å
O ×1 at 0.9259 0.8399 0.3102; neighbours 3 Mn at 1.95–1.97 Å, 1 Mg at 2.11 Å
O ×1 at 0.2667 0.1862 0.9673; neighbours 3 Mn at 1.87–1.91 Å
O ×1 at 0.6240 0.5236 0.6228; neighbours 3 Mn at 1.94–2.03 Å, 1 Mg at 2.09 Å
O ×1 at 0.9982 0.3011 0.3143; neighbours 2 Mn at 1.80–1.92 Å, 1 Mg at 1.95 Å
O ×1 at 0.6559 0.3624 0.0235; neighbours 2 Mn at 1.79–1.84 Å
F ×1 at 0.3779 0.9719 0.3717; neighbours 3 Mn at 2.04–2.14 Å
F ×1 at 0.0273 0.6788 0.6840; neighbours 1 Mg at 1.92 Å, 2 Mn at 1.94–2.22 Å
F ×1 at 0.6294 0.9914 0.6574; neighbours 3 Mn at 1.97–2.13 Å
F ×1 at 0.2684 0.6927 0.9793; neighbours 3 Mn at 2.07–2.21 Å
Volume 209.2 Å³ per formula unit, formation energy -1014 kcal/mol

### MgMn6O8F4
Space group P-1 (No. 2), 19 atoms in the conventional cell
Cell: a = 5.125 Å, b = 5.572 Å, c = 7.511 Å, α = 82.28 °, β = 83.62 °, γ = 81.02 °
Mg ×1 at 0.5000 0.0000 0.0000; neighbours 4 O at 1.98–2.07 Å, 2 F at 2.02 Å
Mn ×2 at 0.9901 0.1495 0.8184; neighbours 5 O at 1.86–2.54 Å, 1 F at 2.49 Å
Mn ×1 at 0.0000 0.5000 0.5000; neighbours 4 O at 1.91 Å, 2 F at 2.16 Å
Mn ×1 at 0.5000 0.0000 0.5000; neighbours 4 O at 1.91–1.96 Å, 2 F at 2.17 Å
Mn ×2 at 0.5137 0.3619 0.1929; neighbours 3 O at 1.85–2.05 Å, 3 F at 1.95–2.31 Å
O ×2 at 0.3697 0.0744 0.2603; neighbours 3 Mn at 1.85–2.54 Å, 1 Mg at 2.07 Å
O ×2 at 0.1943 0.8596 0.9402; neighbours 3 Mn at 1.95–2.05 Å, 1 Mg at 1.98 Å
O ×2 at 0.1909 0.1955 0.5966; neighbours 3 Mn at 1.87–1.92 Å
O ×2 at 0.1977 0.5521 0.2699; neighbours 3 Mn at 1.86–1.91 Å
F ×2 at 0.2888 0.6909 0.5879; neighbours 3 Mn at 1.99–2.17 Å
F ×2 at 0.3385 0.3478 0.9245; neighbours 3 Mn at 1.95–2.49 Å, 1 Mg at 2.02 Å
Volume 209.0 Å³ per formula unit, formation energy -1010 kcal/mol

Relaxed crystal structures (±3 kJ/mol per atom)

### MgMn6O8F4
Space group P1 (No. 1), 19 atoms in the conventional cell
Cell: a = 4.994 Å, b = 5.666 Å, c = 7.506 Å, α = 83.17 °, β = 85.52 °, γ = 81.76 °
Mg ×1 at 0.0118 0.9831 0.4979; neighbours 3 F at 1.93–2.03 Å, 3 O at 1.96–2.02 Å
Mn ×1 at 0.4464 0.4844 0.9909; neighbours 4 O at 1.87–2.09 Å, 1 F at 2.03 Å
Mn ×1 at 0.5128 0.8254 0.6817; neighbours 4 O at 1.87–1.98 Å, 2 F at 2.17–2.28 Å
Mn ×1 at 0.4998 0.1743 0.3528; neighbours 4 O at 1.90–2.26 Å, 2 F at 2.00–2.20 Å
Mn ×1 at 0.0059 0.3559 0.6886; neighbours 4 O at 1.85–2.03 Å, 2 F at 2.10–2.24 Å
Mn ×1 at 0.9290 0.5898 0.3039; neighbours 4 O at 1.77–2.08 Å, 1 F at 2.54 Å
Mn ×1 at 0.0304 0.9991 0.0054; neighbours 3 O at 1.82–1.90 Å, 3 F at 2.05–2.19 Å
O ×1 at 0.8373 0.3291 0.4633; neighbours 3 Mn at 1.87–2.26 Å, 1 Mg at 2.02 Å
O ×1 at 0.8591 0.7407 0.0889; neighbours 2 Mn at 1.77–1.82 Å
O ×1 at 0.6703 0.5182 0.7763; neighbours 3 Mn at 1.88–1.90 Å
O ×1 at 0.6910 0.8557 0.4367; neighbours 1 Mg at 1.96 Å, 3 Mn at 1.97–2.08 Å
O ×1 at 0.3110 0.1292 0.5820; neighbours 3 Mn at 1.90–2.03 Å, 1 Mg at 1.99 Å
O ×1 at 0.2975 0.4564 0.2384; neighbours 3 Mn at 1.91–1.94 Å
O ×1 at 0.3309 0.8046 0.9097; neighbours 3 Mn at 1.87 Å
O ×1 at 0.1621 0.2893 0.9080; neighbours 3 Mn at 1.85–2.09 Å
F ×1 at 0.8401 0.0062 0.7508; neighbours 1 Mg at 2.03 Å, 3 Mn at 2.17–2.24 Å
F ×1 at 0.6960 0.2045 0.1098; neighbours 3 Mn at 2.00–2.05 Å
F ×1 at 0.1782 0.6602 0.5719; neighbours 1 Mg at 1.93 Å, 3 Mn at 2.10–2.54 Å
F ×1 at 0.1905 0.9867 0.2596; neighbours 1 Mg at 1.93 Å, 2 Mn at 2.11–2.20 Å
Volume 208.3 Å³ per formula unit, formation energy −4175 kJ/mol

### MgMoF5
Space group C2/c (No. 15), 28 atoms in the conventional cell
Cell: a = 8.593 Å, b = 6.353 Å, c = 7.497 Å, β = 115.44 °
Mg ×4 at 0.5000 0.0210 0.7500; neighbours 5 F at 1.90–2.16 Å
Mo ×4 at 0.5000 0.5000 0.5000; neighbours 6 F at 2.02–2.07 Å
F ×4 at 0.5000 0.6391 0.2500; neighbours 2 Mo at 2.07 Å, 1 Mg at 2.16 Å
F ×8 at 0.2565 0.9542 0.1430; neighbours 1 Mg at 1.90 Å, 1 Mo at 2.02 Å
F ×8 at 0.5203 0.1897 0.4491; neighbours 1 Mg at 1.96 Å, 1 Mo at 2.03 Å
Volume 92.4 Å³ per formula unit, formation energy −2004 kJ/mol

### Na3MgMoO3F3
Space group P1 (No. 1), 11 atoms in the conventional cell
Cell: a = 5.418 Å, b = 5.810 Å, c = 6.324 Å, α = 87.01 °, β = 69.24 °, γ = 65.96 °
Na ×1 at 0.4215 0.7364 0.3022; neighbours 2 F at 2.17–2.30 Å, 3 O at 2.29–2.85 Å
Na ×1 at 0.9928 0.4400 0.6467; neighbours 3 F at 2.19–2.35 Å, 2 O at 2.36–2.41 Å
Na ×1 at 0.6795 0.1602 0.4826; neighbours 3 F at 2.24–2.36 Å, 2 O at 2.31–2.35 Å
Mg ×1 at 0.1374 0.3445 0.1245; neighbours 3 F at 1.91–2.01 Å, 2 O at 2.01–2.03 Å
Mo ×1 at 0.0927 0.8985 0.8966; neighbours 3 O at 1.78–1.82 Å, 1 F at 2.33 Å
O ×1 at 0.0929 0.0153 0.1584; neighbours 1 Mo at 1.82 Å, 1 Mg at 2.01 Å, 2 Na at 2.29 Å
O ×1 at 0.9735 0.6505 0.9644; neighbours 1 Mo at 1.78 Å, 1 Mg at 2.03 Å, 2 Na at 2.36–2.85 Å
O ×1 at 0.0420 0.0094 0.6416; neighbours 1 Mo at 1.78 Å, 3 Na at 2.35–2.43 Å
F ×1 at 0.3589 0.3697 0.2920; neighbours 1 Mg at 1.91 Å, 3 Na at 2.30–2.36 Å
F ×1 at 0.7880 0.4995 0.3947; neighbours 1 Mg at 1.95 Å, 3 Na at 2.17–2.27 Å
F ×1 at 0.3254 0.1701 0.8054; neighbours 1 Mg at 2.01 Å, 2 Na at 2.24–2.35 Å, 1 Mo at 2.33 Å
Volume 169.0 Å³ per formula unit, formation energy −2623 kJ/mol

### Na3MgMoO3F3
Space group P1 (No. 1), 11 atoms in the conventional cell
Cell: a = 5.495 Å, b = 5.548 Å, c = 6.059 Å, α = 63.60 °, β = 63.95 °, γ = 60.45 °
Na ×1 at 0.2303 0.2378 0.2922; neighbours 3 O at 2.22–2.24 Å, 3 F at 2.52–2.62 Å
Na ×1 at 0.5078 0.5100 0.4788; neighbours 3 F at 2.34–2.43 Å, 3 O at 2.45–2.55 Å
Na ×1 at 0.6803 0.6795 0.9649; neighbours 3 O at 2.18–2.22 Å, 3 F at 2.30–2.35 Å
Mg ×1 at 0.8527 0.8394 0.4447; neighbours 3 O at 1.99–2.16 Å, 3 F at 2.01–2.06 Å
Mo ×1 at 0.0077 0.0264 0.9509; neighbours 3 O at 1.86–1.98 Å, 3 F at 2.24–2.33 Å
O ×1 at 0.6794 0.2333 0.1636; neighbours 1 Mo at 1.86 Å, 1 Mg at 2.16 Å, 3 Na at 2.22–2.55 Å
O ×1 at 0.9058 0.6818 0.1823; neighbours 1 Mo at 1.98 Å, 1 Mg at 1.99 Å, 3 Na at 2.18–2.45 Å
O ×1 at 0.2331 0.9156 0.1625; neighbours 1 Mo at 1.87 Å, 1 Mg at 2.14 Å, 3 Na at 2.20–2.52 Å
F ×1 at 0.4485 0.8360 0.6622; neighbours 1 Mg at 2.03 Å, 3 Na at 2.30–2.59 Å, 1 Mo at 2.33 Å
F ×1 at 0.8547 0.0456 0.6550; neighbours 1 Mg at 2.06 Å, 1 Mo at 2.24 Å, 3 Na at 2.35–2.52 Å
F ×1 at 0.0588 0.4538 0.6654; neighbours 1 Mg at 2.01 Å, 1 Mo at 2.30 Å, 3 Na at 2.31–2.62 Å
Volume 138.1 Å³ per formula unit, formation energy −2564 kJ/mol

### Mg2NF
Space group I4_1/amd (No. 141), 16 atoms in the conventional cell, origin choice 2
Cell: a = 4.156 Å, c = 10.041 Å
Mg ×8 at 0.0000 0.2500 0.5875; neighbours 2 F at 2.11 Å, 3 N at 2.11–2.13 Å
N ×4 at 0.5000 0.7500 0.8750; neighbours 6 Mg at 2.11–2.13 Å
F ×4 at 0.0000 0.2500 0.8750; neighbours 4 Mg at 2.11 Å
Volume 43.4 Å³ per formula unit, formation energy −781 kJ/mol

### Mg3NF3
Space group Pm-3m (No. 221), 7 atoms in the conventional cell
Cell: a = 4.187 Å
Mg ×3 at 0.5000 0.0000 0.5000; neighbours 2 N at 2.09 Å, 4 F at 2.09 Å
N ×1 at 0.5000 0.5000 0.5000; neighbours 6 Mg at 2.09 Å
F ×3 at 0.0000 0.5000 0.0000; neighbours 4 Mg at 2.09 Å
Volume 73.4 Å³ per formula unit, formation energy −1914 kJ/mol